Crystal structures (calculated, ±0.7 kcal/mol per atom)

Na4TiSnSi3O12
Space group P3 (No. 143), 126 atoms in the conventional cell
Cell: a = 8.943 Å, c = 21.559 Å
Na ×3 at 0.9648 0.6686 0.2522; neighbours 7 O at 2.39–3.05 Å
Na ×3 at 0.9655 0.2953 0.7461; neighbours 8 O at 2.42–3.04 Å
Na ×3 at 0.6282 0.9990 0.5817; neighbours 8 O at 2.42–3.03 Å
Na ×3 at 0.6308 0.6413 0.0802; neighbours 7 O at 2.34–2.70 Å
Na ×3 at 0.3064 0.3417 0.9200; neighbours 7 O at 2.35–2.70 Å
Na ×3 at 0.2956 0.9628 0.4192; neighbours 8 O at 2.44–2.97 Å
Na ×1 at 0.3333 0.6667 0.5004; neighbours 6 O at 2.39 Å
Na ×1 at 0.3333 0.6667 0.0018; neighbours 6 O at 2.44–2.46 Å
Na ×1 at 0.0000 0.0000 0.8321; neighbours 6 O at 2.42–2.48 Å
Na ×1 at 0.0000 0.0000 0.3379; neighbours 6 O at 2.37–2.39 Å
Na ×1 at 0.6667 0.3333 0.1650; neighbours 6 O at 2.41 Å
Na ×1 at 0.6667 0.3333 0.6624; neighbours 6 O at 2.37 Å
Ti ×1 at 0.3333 0.6667 0.3564; neighbours 6 O at 1.89–2.02 Å
Ti ×1 at 0.3333 0.6667 0.6449; neighbours 6 O at 1.88–2.03 Å
Ti ×1 at 0.3333 0.6667 0.1484; neighbours 6 O at 1.88–2.01 Å
Ti ×1 at 0.0000 0.0000 0.6856; neighbours 6 O at 1.89–2.01 Å
Ti ×1 at 0.0000 0.0000 0.4806; neighbours 6 O at 1.88–2.01 Å
Ti ×1 at 0.6667 0.3333 0.5193; neighbours 6 O at 1.88–2.04 Å
Si ×3 at 0.6229 0.6676 0.2521; neighbours 4 O at 1.62 Å
Si ×3 at 0.6281 0.9595 0.7476; neighbours 4 O at 1.61–1.63 Å
Si ×3 at 0.2923 0.0003 0.5828; neighbours 4 O at 1.62 Å
Si ×3 at 0.2937 0.2952 0.0861; neighbours 4 O at 1.62 Å
Si ×3 at 0.9595 0.3330 0.9146; neighbours 4 O at 1.62 Å
Si ×3 at 0.9598 0.6278 0.4169; neighbours 4 O at 1.62–1.63 Å
Sn ×1 at 0.3333 0.6667 0.8525; neighbours 6 O at 1.99–2.05 Å
Sn ×1 at 0.0000 0.0000 0.1917; neighbours 6 O at 1.99–2.07 Å
Sn ×1 at 0.0000 0.0000 0.9814; neighbours 6 O at 2.00–2.05 Å
Sn ×1 at 0.6667 0.3333 0.0194; neighbours 6 O at 1.99–2.05 Å
Sn ×1 at 0.6667 0.3333 0.3116; neighbours 6 O at 1.99–2.07 Å
Sn ×1 at 0.6667 0.3333 0.8079; neighbours 6 O at 2.00–2.06 Å
O ×3 at 0.5235 0.6801 0.3133; neighbours 1 Si at 1.62 Å, 1 Ti at 1.89 Å, 2 Na at 2.58–3.05 Å
O ×3 at 0.5401 0.8547 0.8104; neighbours 1 Si at 1.61 Å, 1 Sn at 1.99 Å, 2 Na at 2.57–3.04 Å
O ×3 at 0.1444 0.6527 0.6881; neighbours 1 Si at 1.63 Å, 1 Ti at 1.88 Å, 2 Na at 2.58–3.04 Å
O ×3 at 0.1487 0.4847 0.1913; neighbours 1 Si at 1.62 Å, 1 Ti at 1.88 Å, 1 Na at 2.66 Å
O ×3 at 0.1942 0.0199 0.6433; neighbours 1 Si at 1.63 Å, 1 Ti at 1.89 Å, 2 Na at 2.50–3.03 Å
O ×3 at 0.2083 0.1834 0.1484; neighbours 1 Si at 1.62 Å, 1 Sn at 1.99 Å, 1 Na at 2.47 Å
O ×3 at 0.7847 0.9481 0.0274; neighbours 1 Si at 1.62 Å, 1 Sn at 2.00 Å, 2 Na at 2.61–2.63 Å
O ×3 at 0.8055 0.8275 0.5228; neighbours 1 Si at 1.63 Å, 1 Ti at 1.88 Å, 2 Na at 2.52–2.98 Å
O ×3 at 0.8797 0.3818 0.9735; neighbours 1 Si at 1.62 Å, 1 Sn at 1.99 Å, 2 Na at 2.61–2.68 Å
O ×3 at 0.8590 0.5037 0.4759; neighbours 1 Si at 1.63 Å, 1 Ti at 1.88 Å, 2 Na at 2.58–2.97 Å
O ×3 at 0.4551 0.3013 0.3546; neighbours 1 Si at 1.62 Å, 1 Sn at 1.99 Å, 2 Na at 2.46–2.97 Å
O ×3 at 0.4590 0.1488 0.8517; neighbours 1 Si at 1.62 Å, 1 Sn at 2.00 Å, 1 Na at 2.53 Å
O ×3 at 0.3559 0.5046 0.4161; neighbours 1 Si at 1.62 Å, 1 Ti at 2.02 Å, 3 Na at 2.40–2.47 Å
O ×3 at 0.3386 0.8443 0.9140; neighbours 1 Si at 1.62 Å, 1 Sn at 2.05 Å, 3 Na at 2.35–2.50 Å
O ×3 at 0.3123 0.8300 0.5846; neighbours 1 Si at 1.62 Å, 1 Ti at 2.03 Å, 3 Na at 2.39–2.45 Å
O ×3 at 0.3302 0.4916 0.0891; neighbours 1 Si at 1.62 Å, 1 Ti at 2.01 Å, 3 Na at 2.34–2.51 Å
O ×3 at 0.0210 0.8387 0.7455; neighbours 1 Si at 1.62 Å, 1 Ti at 2.01 Å, 3 Na at 2.42–2.45 Å
O ×3 at 0.0229 0.1859 0.2542; neighbours 1 Si at 1.62 Å, 1 Sn at 2.07 Å, 3 Na at 2.39–2.47 Å
O ×3 at 0.9585 0.1518 0.9207; neighbours 1 Si at 1.62 Å, 1 Sn at 2.05 Å, 3 Na at 2.35–2.70 Å
O ×3 at 0.9795 0.8173 0.4212; neighbours 1 Si at 1.62 Å, 1 Ti at 2.01 Å, 3 Na at 2.37–2.45 Å
O ×3 at 0.7070 0.1804 0.0798; neighbours 1 Si at 1.62 Å, 1 Sn at 2.05 Å, 3 Na at 2.37–2.70 Å
O ×3 at 0.6926 0.5195 0.5799; neighbours 1 Si at 1.62 Å, 1 Ti at 2.04 Å, 3 Na at 2.37–2.50 Å
O ×3 at 0.6356 0.4927 0.2496; neighbours 1 Si at 1.62 Å, 1 Sn at 2.07 Å, 3 Na at 2.39–2.55 Å
O ×3 at 0.6431 0.1479 0.7455; neighbours 1 Si at 1.62 Å, 1 Sn at 2.06 Å, 3 Na at 2.38–2.50 Å
Volume 248.8 Å³ per formula unit, formation energy -1333 kcal/mol

Na8Zr3SnSi12O40
Space group P1 (No. 1), 64 atoms in the conventional cell
Cell: a = 6.864 Å, b = 9.678 Å, c = 13.072 Å, α = 89.76 °, β = 89.82 °, γ = 89.87 °
Na: neighbours 6 to 8 O at 2.41–3.02 Å
Zr: neighbours 6 O at 2.04–2.15 Å
Si: neighbours 4 O at 1.59–1.66 Å
Sn: neighbours 6 O at 2.01–2.09 Å
O: neighbours 0 to 2 Si at 1.59–1.66 Å, 1 to 2 Na at 2.41–3.02 Å, 0 to 1 Sn at 2.01–2.09 Å, 0 to 1 Zr at 2.04–2.15 Å
Volume 868.3 Å³ per formula unit, formation energy -3928 kcal/mol

Na4ZrSnSi3O12
Space group P3 (No. 143), 126 atoms in the conventional cell
Cell: a = 9.106 Å, c = 21.818 Å
Na ×3 at 0.6340 0.0003 0.2486; neighbours 7 O at 2.49–3.03 Å
Na ×3 at 0.6345 0.6322 0.7548; neighbours 7 O at 2.44–2.98 Å
Na ×3 at 0.3005 0.3332 0.5841; neighbours 6 O at 2.51–2.63 Å
Na ×3 at 0.2970 0.9641 0.0811; neighbours 7 O at 2.46–3.05 Å
Na ×3 at 0.9641 0.6663 0.9174; neighbours 8 O at 2.49–3.02 Å
Na ×3 at 0.9647 0.2996 0.4147; neighbours 7 O at 2.48–3.04 Å
Na ×1 at 0.0000 0.0000 0.4996; neighbours 6 O at 2.43–2.46 Å
Na ×1 at 0.0000 0.0000 0.9996; neighbours 6 O at 2.42–2.44 Å
Na ×1 at 0.6667 0.3333 0.8350; neighbours 6 O at 2.42 Å
Na ×1 at 0.6667 0.3333 0.3317; neighbours 6 O at 2.41 Å
Na ×1 at 0.3333 0.6667 0.1654; neighbours 6 O at 2.41 Å
Na ×1 at 0.3333 0.6667 0.6686; neighbours 6 O at 2.43 Å
Zr ×1 at 0.0000 0.0000 0.3520; neighbours 6 O at 2.04–2.11 Å
Zr ×1 at 0.0000 0.0000 0.6478; neighbours 6 O at 2.03–2.12 Å
Zr ×1 at 0.0000 0.0000 0.1450; neighbours 6 O at 2.03–2.12 Å
Zr ×1 at 0.6667 0.3333 0.6889; neighbours 6 O at 2.02–2.13 Å
Zr ×1 at 0.6667 0.3333 0.4787; neighbours 6 O at 2.03–2.12 Å
Zr ×1 at 0.3333 0.6667 0.5207; neighbours 6 O at 2.02–2.12 Å
Si ×3 at 0.3014 0.0005 0.2485; neighbours 4 O at 1.62 Å
Si ×3 at 0.2951 0.2977 0.7534; neighbours 4 O at 1.62 Å
Si ×3 at 0.9640 0.3326 0.5839; neighbours 4 O at 1.62 Å
Si ×3 at 0.9615 0.6253 0.0820; neighbours 4 O at 1.62 Å
Si ×3 at 0.6280 0.6667 0.9176; neighbours 4 O at 1.62 Å
Si ×3 at 0.6278 0.9614 0.4145; neighbours 4 O at 1.62 Å
Sn ×1 at 0.0000 0.0000 0.8560; neighbours 6 O at 2.00–2.07 Å
Sn ×1 at 0.6667 0.3333 0.1861; neighbours 6 O at 2.00–2.06 Å
Sn ×1 at 0.6667 0.3333 0.9785; neighbours 6 O at 2.00–2.06 Å
Sn ×1 at 0.3333 0.6667 0.0210; neighbours 6 O at 2.01–2.06 Å
Sn ×1 at 0.3333 0.6667 0.3107; neighbours 6 O at 2.00–2.06 Å
Sn ×1 at 0.3333 0.6667 0.8143; neighbours 6 O at 2.01–2.06 Å
O ×3 at 0.2066 0.0196 0.3083; neighbours 1 Si at 1.62 Å, 1 Zr at 2.04 Å, 2 Na at 2.57–3.03 Å
O ×3 at 0.2052 0.1817 0.8133; neighbours 1 Si at 1.62 Å, 1 Sn at 2.00 Å, 2 Na at 2.53–2.98 Å
O ×3 at 0.7971 0.9836 0.6926; neighbours 1 Si at 1.62 Å, 1 Zr at 2.03 Å, 1 Na at 2.62 Å
O ×3 at 0.7952 0.8118 0.1888; neighbours 1 Si at 1.62 Å, 1 Zr at 2.03 Å, 1 Na at 2.59 Å
O ×3 at 0.8655 0.3428 0.6442; neighbours 1 Si at 1.62 Å, 1 Zr at 2.02 Å, 1 Na at 2.66 Å
O ×3 at 0.8709 0.5156 0.1430; neighbours 1 Si at 1.62 Å, 1 Sn at 2.00 Å, 1 Na at 2.56 Å
O ×3 at 0.4639 0.3134 0.0214; neighbours 1 Si at 1.62 Å, 1 Sn at 2.00 Å, 2 Na at 2.53–3.05 Å
O ×3 at 0.4657 0.1452 0.5235; neighbours 1 Si at 1.62 Å, 1 Zr at 2.03 Å, 1 Na at 2.62 Å
O ×3 at 0.5394 0.6917 0.9780; neighbours 1 Si at 1.62 Å, 1 Sn at 2.01 Å, 2 Na at 2.51–3.02 Å
O ×3 at 0.5325 0.8539 0.4754; neighbours 1 Si at 1.62 Å, 1 Zr at 2.02 Å, 1 Na at 2.63 Å
O ×3 at 0.1298 0.6459 0.3538; neighbours 1 Si at 1.62 Å, 1 Sn at 2.00 Å, 2 Na at 2.56–3.04 Å
O ×3 at 0.1266 0.4870 0.8574; neighbours 1 Si at 1.62 Å, 1 Sn at 2.01 Å, 2 Na at 2.51–3.00 Å
O ×3 at 0.0247 0.8369 0.4145; neighbours 1 Si at 1.62 Å, 1 Zr at 2.11 Å, 3 Na at 2.46–2.56 Å
O ×3 at 0.0213 0.1849 0.9162; neighbours 1 Si at 1.63 Å, 1 Sn at 2.07 Å, 3 Na at 2.42–2.52 Å
O ×3 at 0.9819 0.1648 0.5837; neighbours 1 Si at 1.62 Å, 1 Zr at 2.12 Å, 3 Na at 2.43–2.51 Å
O ×3 at 0.9833 0.8135 0.0829; neighbours 1 Si at 1.62 Å, 1 Zr at 2.12 Å, 3 Na at 2.44–2.53 Å
O ×3 at 0.6765 0.1609 0.7523; neighbours 1 Si at 1.62 Å, 1 Zr at 2.13 Å, 3 Na at 2.42–2.56 Å
O ×3 at 0.6820 0.5126 0.2476; neighbours 1 Si at 1.62 Å, 1 Sn at 2.06 Å, 3 Na at 2.41–2.53 Å
O ×3 at 0.6484 0.4987 0.9185; neighbours 1 Si at 1.63 Å, 1 Sn at 2.06 Å, 3 Na at 2.42–2.51 Å
O ×3 at 0.6507 0.1496 0.4151; neighbours 1 Si at 1.62 Å, 1 Zr at 2.12 Å, 3 Na at 2.43–2.52 Å
O ×3 at 0.3588 0.5067 0.0815; neighbours 1 Si at 1.63 Å, 1 Sn at 2.06 Å, 3 Na at 2.42–2.55 Å
O ×3 at 0.3518 0.8507 0.5845; neighbours 1 Si at 1.62 Å, 1 Zr at 2.12 Å, 3 Na at 2.43–2.52 Å
O ×3 at 0.3167 0.8304 0.2493; neighbours 1 Si at 1.62 Å, 1 Sn at 2.06 Å, 3 Na at 2.41–2.52 Å
O ×3 at 0.3046 0.4808 0.7538; neighbours 1 Si at 1.63 Å, 1 Sn at 2.06 Å, 3 Na at 2.44–2.61 Å
Volume 261.1 Å³ per formula unit, formation energy -1369 kcal/mol

Na4SrSi8O23
Space group P2/c (No. 13), 144 atoms in the conventional cell
Cell: a = 21.963 Å, b = 7.013 Å, c = 13.303 Å, β = 92.39 °
Na ×4 at 0.9948 0.2136 0.9864; neighbours 7 O at 2.29–3.05 Å
Na ×2 at 0.0000 0.4618 0.7500; neighbours 6 O at 2.32–2.45 Å
Na ×4 at 0.4901 0.7735 0.4871; neighbours 6 O at 2.28–2.82 Å
Na ×2 at 0.5000 0.4728 0.7500; neighbours 6 O at 2.31–2.55 Å
Na ×4 at 0.2515 0.7728 0.9971; neighbours 6 O at 2.43–2.57 Å
Sr ×2 at 0.0000 0.9674 0.7500; neighbours 8 O at 2.50–3.05 Å
Sr ×2 at 0.5000 0.9741 0.7500; neighbours 8 O at 2.48–3.09 Å
Si ×4 at 0.1846 0.9744 0.7777; neighbours 4 O at 1.60 Å
Si ×4 at 0.3740 0.0035 0.5281; neighbours 4 O at 1.58–1.64 Å
Si ×4 at 0.3882 0.2916 0.3571; neighbours 4 O at 1.58–1.65 Å
Si ×4 at 0.1108 0.7063 0.6412; neighbours 4 O at 1.59–1.64 Å
Si ×4 at 0.3739 0.7216 0.3545; neighbours 4 O at 1.58–1.64 Å
Si ×4 at 0.1250 0.2766 0.6485; neighbours 4 O at 1.58–1.64 Å
Si ×4 at 0.3145 0.9749 0.7232; neighbours 4 O at 1.61 Å
Si ×4 at 0.1274 0.0002 0.9734; neighbours 4 O at 1.57–1.65 Å
O ×4 at 0.1314 0.8276 0.7427; neighbours 2 Si at 1.61–1.64 Å, 1 Sr at 3.05 Å
O ×4 at 0.2492 0.8855 0.7479; neighbours 2 Si at 1.61 Å
O ×4 at 0.1747 0.1805 0.7278; neighbours 2 Si at 1.60–1.63 Å
O ×4 at 0.1852 0.9938 0.8986; neighbours 2 Si at 1.61–1.65 Å, 1 Na at 2.47 Å
O ×4 at 0.4398 0.0266 0.5801; neighbours 1 Si at 1.58 Å, 2 Na at 2.29–2.45 Å, 1 Sr at 2.60 Å
O ×4 at 0.3683 0.7989 0.4703; neighbours 2 Si at 1.63 Å, 1 Na at 2.68 Å
O ×4 at 0.3555 0.1738 0.4475; neighbours 2 Si at 1.64 Å, 1 Na at 2.43 Å
O ×4 at 0.3167 0.0151 0.6034; neighbours 2 Si at 1.62–1.64 Å, 1 Na at 2.47 Å
O ×4 at 0.4601 0.2965 0.3638; neighbours 1 Si at 1.58 Å, 2 Na at 2.28–2.41 Å, 1 Sr at 2.60 Å
O ×4 at 0.3548 0.4977 0.3555; neighbours 2 Si at 1.62 Å
O ×4 at 0.3678 0.8247 0.7535; neighbours 2 Si at 1.61–1.65 Å, 1 Sr at 3.09 Å
O ×4 at 0.0386 0.6992 0.6392; neighbours 1 Si at 1.59 Å, 2 Na at 2.29–2.40 Å, 1 Sr at 2.56 Å
O ×4 at 0.1437 0.5002 0.6475; neighbours 2 Si at 1.62 Å
O ×4 at 0.1396 0.8165 0.5466; neighbours 2 Si at 1.63 Å
O ×4 at 0.4410 0.7605 0.3206; neighbours 1 Si at 1.58 Å, 2 Na at 2.31–2.42 Å, 1 Sr at 2.48 Å
O ×4 at 0.3216 0.1715 0.7847; neighbours 2 Si at 1.61–1.63 Å
O ×4 at 0.0564 0.2321 0.6698; neighbours 1 Si at 1.58 Å, 2 Na at 2.32 Å, 1 Sr at 2.50 Å
O ×4 at 0.1437 0.1944 0.5384; neighbours 2 Si at 1.64 Å, 2 Na at 2.46–3.05 Å
O ×4 at 0.0620 0.0009 0.9206; neighbours 1 Si at 1.57 Å, 2 Na at 2.30–2.34 Å, 1 Sr at 2.61 Å
O ×4 at 0.0523 0.5416 0.9105; neighbours 3 Na at 2.45–2.83 Å
O ×4 at 0.4145 0.3386 0.6351; neighbours 2 Na at 2.55–2.82 Å
O ×4 at 0.1945 0.5063 0.9000; neighbours 1 Na at 2.57 Å
O ×4 at 0.2740 0.4733 0.6354; neighbours 1 Na at 2.56 Å
Volume 511.8 Å³ per formula unit, formation energy -2000 kcal/mol

Na4SrSi3O9
Space group C2 (No. 5), 34 atoms in the conventional cell
Cell: a = 7.603 Å, b = 10.737 Å, c = 6.540 Å, β = 125.18 °
Na ×2 at 0.5000 0.0029 0.5000; neighbours 6 O at 2.45 Å
Na ×2 at 0.5000 0.4812 0.0000; neighbours 7 O at 2.22–2.85 Å
Na ×4 at 0.2801 0.2625 0.5170; neighbours 7 O at 2.21–2.94 Å
Sr ×2 at 0.5000 0.0043 0.0000; neighbours 9 O at 2.58–2.85 Å
Si ×4 at 0.3007 0.7359 0.0329; neighbours 4 O at 1.59–1.65 Å
Si ×2 at 0.5000 0.5375 0.5000; neighbours 4 O at 1.59–1.65 Å
O ×4 at 0.6153 0.6338 0.7404; neighbours 2 Si at 1.65 Å, 1 Sr at 2.76 Å, 3 Na at 2.78–2.84 Å
O ×4 at 0.7061 0.8714 0.8734; neighbours 1 Si at 1.59 Å, 3 Na at 2.22–2.94 Å, 1 Sr at 2.58 Å
O ×4 at 0.4060 0.1741 0.2067; neighbours 1 Si at 1.59 Å, 3 Na at 2.21–2.86 Å, 1 Sr at 2.60 Å
O ×4 at 0.8054 0.9658 0.4752; neighbours 1 Si at 1.59 Å, 3 Na at 2.22–2.85 Å, 1 Sr at 2.63 Å
O ×2 at 0.5000 0.7391 0.0000; neighbours 2 Si at 1.65 Å, 3 Na at 2.77 Å, 1 Sr at 2.85 Å
Volume 218.2 Å³ per formula unit, formation energy -1121 kcal/mol

Na2SrSi2O6
Space group C2/m (No. 12), 66 atoms in the conventional cell
Cell: a = 10.829 Å, b = 10.744 Å, c = 7.640 Å, β = 92.55 °
Na ×2 at 0.5000 0.0000 0.5000; neighbours 8 O at 2.77–2.85 Å
Na ×4 at 0.7500 0.7500 0.0000; neighbours 8 O at 2.64–2.77 Å
Na ×2 at 0.0000 0.0000 0.0000; neighbours 8 O at 2.28–2.92 Å
Na ×4 at 0.2470 0.0000 0.2349; neighbours 6 O at 2.31–2.62 Å
Sr ×2 at 0.5000 0.5000 0.5000; neighbours 6 O at 2.41–2.47 Å
Sr ×4 at 0.7500 0.2500 0.5000; neighbours 8 O at 2.45–2.79 Å
Si ×8 at 0.4860 0.7720 0.7911; neighbours 4 O at 1.60–1.64 Å
Si ×4 at 0.7143 0.0000 0.2300; neighbours 4 O at 1.58–1.64 Å
O ×8 at 0.4231 0.6534 0.6984; neighbours 1 Si at 1.60 Å, 2 Sr at 2.41–2.58 Å, 2 Na at 2.54–2.92 Å
O ×4 at 0.7761 0.0000 0.4256; neighbours 1 Si at 1.61 Å, 3 Sr at 2.47–2.76 Å, 1 Na at 2.62 Å
O ×4 at 0.5000 0.7377 0.0000; neighbours 2 Si at 1.64 Å, 3 Na at 2.55–2.71 Å
O ×8 at 0.6243 0.1230 0.2288; neighbours 2 Si at 1.64 Å, 2 Na at 2.64–2.85 Å, 1 Sr at 2.79 Å
O ×8 at 0.6121 0.8261 0.7218; neighbours 1 Si at 1.60 Å, 3 Na at 2.43–2.77 Å, 1 Sr at 2.45 Å
O ×4 at 0.7968 0.0000 0.0643; neighbours 1 Si at 1.58 Å, 4 Na at 2.28–2.77 Å
Volume 148.0 Å³ per formula unit, formation energy -755 kcal/mol

Na3Sr2Ti3Si4O18
Space group Cm (No. 8), 60 atoms in the conventional cell
Cell: a = 19.068 Å, b = 7.071 Å, c = 5.404 Å, β = 96.75 °
Na ×4 at 0.5005 0.2599 0.5041; neighbours 6 O at 2.22–2.48 Å
Na ×2 at 0.5002 0.0000 0.0011; neighbours 6 O at 2.25–2.52 Å
Sr ×2 at 0.7139 0.5000 0.7354; neighbours 11 O at 2.68–2.81 Å
Sr ×2 at 0.7848 0.0000 0.2600; neighbours 11 O at 2.68–2.92 Å
Ti ×2 at 0.8485 0.5000 0.2893; neighbours 5 O at 1.66–1.98 Å
Ti ×2 at 0.6517 0.0000 0.7069; neighbours 5 O at 1.66–1.98 Å
Ti ×2 at 0.9931 0.0000 0.0307; neighbours 6 O at 1.71–2.29 Å
Si ×4 at 0.6432 0.2850 0.2016; neighbours 4 O at 1.60–1.66 Å
Si ×4 at 0.8560 0.2158 0.7931; neighbours 4 O at 1.60–1.67 Å
O ×4 at 0.6760 0.1894 0.4631; neighbours 1 Si at 1.62 Å, 1 Ti at 1.97 Å, 2 Sr at 2.69–2.80 Å
O ×4 at 0.8234 0.3098 0.5315; neighbours 1 Si at 1.62 Å, 1 Ti at 1.97 Å, 2 Sr at 2.69–2.81 Å
O ×4 at 0.5589 0.2931 0.1680; neighbours 1 Si at 1.60 Å, 1 Ti at 2.01 Å, 2 Na at 2.25–2.47 Å
O ×4 at 0.9403 0.2035 0.8276; neighbours 1 Si at 1.60 Å, 1 Ti at 2.01 Å, 2 Na at 2.22–2.52 Å
O ×4 at 0.8223 0.3116 0.0239; neighbours 1 Si at 1.62 Å, 1 Ti at 1.98 Å, 2 Sr at 2.68–2.78 Å
O ×4 at 0.6777 0.1884 0.9726; neighbours 1 Si at 1.62 Å, 1 Ti at 1.98 Å, 2 Sr at 2.68–2.76 Å
O ×2 at 0.9361 0.5000 0.3251; neighbours 1 Ti at 1.66 Å, 3 Na at 2.25–2.35 Å
O ×2 at 0.5639 0.0000 0.6757; neighbours 1 Ti at 1.66 Å, 3 Na at 2.25–2.33 Å
O ×2 at 0.5738 0.5000 0.7482; neighbours 1 Ti at 2.29 Å, 2 Na at 2.48 Å, 1 Sr at 2.68 Å
O ×2 at 0.9378 0.0000 0.2572; neighbours 1 Ti at 1.71 Å, 2 Na at 2.39 Å, 1 Sr at 2.92 Å
O ×2 at 0.6786 0.5000 0.2226; neighbours 2 Si at 1.66 Å, 2 Sr at 2.77–2.79 Å
O ×2 at 0.8207 0.0000 0.7769; neighbours 2 Si at 1.67 Å, 2 Sr at 2.78–2.80 Å
Volume 361.8 Å³ per formula unit, formation energy -2129 kcal/mol

Na3TiTaSi3O12
Space group Cc (No. 9), 80 atoms in the conventional cell
Cell: a = 15.372 Å, b = 8.857 Å, c = 8.849 Å, β = 124.79 °
Na ×4 at 0.2530 0.7267 0.9891; neighbours 6 O at 2.29–2.71 Å
Na ×4 at 0.4975 0.1151 0.7450; neighbours 8 O at 2.35–2.88 Å
Na ×4 at 0.1780 0.9414 0.2328; neighbours 7 O at 2.36–2.95 Å
Ta ×4 at 0.3949 0.2543 0.9371; neighbours 6 O at 1.88–2.04 Å
Ti ×4 at 0.1031 0.7474 0.5650; neighbours 6 O at 1.84–2.08 Å
Si ×4 at 0.0030 0.9579 0.7628; neighbours 4 O at 1.61–1.64 Å
Si ×4 at 0.3560 0.8866 0.7628; neighbours 4 O at 1.60–1.64 Å
Si ×4 at 0.1417 0.3949 0.7455; neighbours 4 O at 1.59–1.63 Å
O ×4 at 0.1468 0.5743 0.7393; neighbours 1 Si at 1.59 Å, 1 Ti at 2.00 Å, 2 Na at 2.29–2.35 Å
O ×4 at 0.3489 0.0714 0.7685; neighbours 1 Si at 1.64 Å, 1 Ta at 2.04 Å, 3 Na at 2.44–2.71 Å
O ×4 at 0.4397 0.5712 0.5853; neighbours 1 Si at 1.64 Å, 1 Ta at 1.88 Å
O ×4 at 0.0678 0.0615 0.9449; neighbours 1 Si at 1.61 Å, 1 Ti at 1.91 Å, 1 Na at 2.36 Å
O ×4 at 0.2512 0.8182 0.7345; neighbours 1 Si at 1.60 Å, 1 Ti at 1.98 Å, 2 Na at 2.38–2.40 Å
O ×4 at 0.2432 0.3100 0.7724; neighbours 1 Si at 1.62 Å, 1 Ta at 1.98 Å, 2 Na at 2.38–2.62 Å
O ×4 at 0.3659 0.8595 0.5901; neighbours 1 Si at 1.64 Å, 1 Ta at 1.93 Å, 2 Na at 2.82–2.91 Å
O ×4 at 0.1273 0.3502 0.9082; neighbours 1 Si at 1.63 Å, 1 Ti at 1.84 Å, 1 Na at 2.88 Å
O ×4 at 0.4607 0.8239 0.9496; neighbours 1 Si at 1.61 Å, 1 Ti at 1.92 Å, 1 Na at 2.40 Å
O ×4 at 0.0400 0.3241 0.5553; neighbours 1 Si at 1.63 Å, 1 Ta at 1.97 Å, 2 Na at 2.49–2.95 Å
O ×4 at 0.0869 0.8537 0.7572; neighbours 1 Si at 1.61 Å, 1 Ti at 2.08 Å, 3 Na at 2.38–2.49 Å
O ×4 at 0.4143 0.3512 0.7545; neighbours 1 Si at 1.63 Å, 1 Ta at 2.00 Å, 2 Na at 2.34–2.48 Å
Volume 247.4 Å³ per formula unit, formation energy -1370 kcal/mol